## Crystal structures (computed, ±0.7 kcal/mol per atom)

MgCo2Sb2S2
Space group Pm (No. 6), 7 atoms in the conventional cell
Cell: a = 5.513 Å, b = 3.453 Å, c = 6.939 Å, β = 101.98 °
Mg ×1 at 0.4854 0.5000 0.8220
Co ×1 at 0.2326 0.0000 0.0719
Co ×1 at 0.7416 0.5000 0.4707
Sb ×1 at 0.0206 0.0000 0.3594
Sb ×1 at 0.9867 0.5000 0.8411
S ×1 at 0.4875 0.5000 0.1736
S ×1 at 0.4762 0.0000 0.5684
Volume 129.2 Å³ per formula unit, formation energy -56 kcal/mol

MgCoVS4
Space group Imma (No. 74), 28 atoms in the conventional cell
Cell: a = 6.916 Å, b = 7.005 Å, c = 10.238 Å
Mg ×4 at 0.5000 0.2500 0.8730
V ×4 at 0.2500 0.7500 0.7500
Co ×4 at 0.5000 0.0000 0.5000
S ×8 at 0.5000 0.5135 0.7240
S ×8 at 0.7826 0.7500 0.9886
Volume 124.0 Å³ per formula unit, formation energy -156 kcal/mol

Mg2CoW3S8
Space group R3m (No. 160), 42 atoms in the conventional cell
Cell: a = 6.786 Å, c = 18.743 Å
Mg ×3 at 0.6667 0.3333 0.3603
Mg ×3 at 0.3333 0.6667 0.5253
Co ×3 at 0.0000 0.0000 0.5229
W ×9 at 0.1332 0.8668 0.3396
S ×3 at 0.6667 0.3333 0.5786
S ×9 at 0.1648 0.8352 0.6022
S ×9 at 0.8457 0.6914 0.4296
S ×3 at 0.3333 0.6667 0.3988
Volume 249.2 Å³ per formula unit, formation energy -283 kcal/mol
Same arrangement of atoms: Mg2MnMo3S8, Mg2FeMo3S8, Mg2FeW3S8, Mg2VMo3S8

MgZnCo4S8
Space group C2/m (No. 12), 28 atoms in the conventional cell
Cell: a = 11.690 Å, b = 6.782 Å, c = 6.885 Å, β = 125.92 °
Mg ×2 at 0.0000 0.0000 0.5000
Zn ×2 at 0.5000 0.5000 0.0000
Co ×2 at 0.0000 0.5000 0.5000
Co ×4 at 0.2500 0.7500 0.5000
Co ×2 at 0.5000 0.0000 0.0000
S ×4 at 0.7550 0.5000 0.2869
S ×8 at 0.4867 0.2239 0.7387
S ×4 at 0.2596 0.0000 0.7322
Volume 221.0 Å³ per formula unit, formation energy -192 kcal/mol